Relaxed crystal structures (computed, machine-learned potential, ±5 kJ/mol per atom)

### LiB3
Space group P4/mmm (No. 123), 8 atoms in the conventional cell
Cell: a = 4.102 Å, c = 4.341 Å
Li ×2 at 0.0000 0.0000 0.7595
B ×4 at 0.5000 0.7964 0.0000
B ×2 at 0.5000 0.5000 0.7017
Volume 36.5 Å³ per formula unit, formation energy -43 kJ/mol

### Ni5P4O16F2
Space group Aea2 (No. 41), 108 atoms in the conventional cell
Cell: a = 9.468 Å, b = 15.691 Å, c = 9.271 Å
Ni ×8 at 0.4646 0.1569 0.2288
Ni ×4 at 0.5000 0.0000 0.9639
Ni ×8 at 0.1285 0.2014 0.3824
P ×8 at 0.2162 0.0408 0.1978
P ×8 at 0.1008 0.6871 0.5589
O ×8 at 0.0722 0.9263 0.7923
O ×8 at 0.6058 0.9122 0.5872
O ×8 at 0.2453 0.7242 0.5381
O ×8 at 0.1720 0.0003 0.6064
O ×8 at 0.3633 0.9851 0.7980
O ×8 at 0.2751 0.1207 0.2815
O ×8 at 0.4981 0.2005 0.4323
O ×8 at 0.0352 0.7274 0.6953
F ×8 at 0.4822 0.6284 0.5125
Volume 344.4 Å³ per formula unit, formation energy -4515 kJ/mol

### Rb2CuPrI6
Space group Fm-3m (No. 225), 40 atoms in the conventional cell
Cell: a = 11.786 Å
Rb ×8 at 0.7500 0.2500 0.2500
Pr ×4 at 0.0000 0.5000 0.0000
Cu ×4 at 0.0000 0.0000 0.0000
I ×24 at 0.7404 0.5000 0.0000
Volume 409.3 Å³ per formula unit, formation energy -1298 kJ/mol

### Mg2Sb
Space group Cm (No. 8), 12 atoms in the conventional cell
Cell: a = 11.590 Å, b = 3.416 Å, c = 7.302 Å, β = 99.77 °
Mg ×2 at 0.9937 0.0000 0.0065
Mg ×2 at 0.6368 0.0000 0.3325
Mg ×2 at 0.8663 0.5000 0.6552
Mg ×2 at 0.7252 0.0000 0.9417
Sb ×2 at 0.8492 0.5000 0.2474
Sb ×2 at 0.5952 0.5000 0.6501
Volume 71.2 Å³ per formula unit, formation energy -44 kJ/mol

### BaZn2As2
Space group Pnma (No. 62), 20 atoms in the conventional cell
Cell: a = 9.960 Å, b = 4.227 Å, c = 10.858 Å
Ba ×4 at 0.7469 0.2500 0.3246
Zn ×4 at 0.4031 0.7500 0.9505
Zn ×4 at 0.9500 0.7500 0.1158
As ×4 at 0.6517 0.7500 0.5381
As ×4 at 0.5217 0.7500 0.1618
Volume 114.3 Å³ per formula unit, formation energy -408 kJ/mol

### Ta2MnRe
Space group Immm (No. 71), 8 atoms in the conventional cell
Cell: a = 3.172 Å, b = 4.529 Å, c = 8.571 Å
Ta ×4 at 0.5000 0.5000 0.7520
Mn ×2 at 0.5000 0.0000 0.5000
Re ×2 at 0.5000 0.0000 0.0000
Volume 61.6 Å³ per formula unit, formation energy -27 kJ/mol

### ZnCo3P4O14
Space group P2_1/c (No. 14), 44 atoms in the conventional cell
Cell: a = 7.221 Å, b = 7.262 Å, c = 9.604 Å, β = 113.69 °
Zn ×2 at 0.0000 0.0000 0.0000
Co ×4 at 0.3164 0.1276 0.4777
Co ×2 at 0.5000 0.0000 0.0000
P ×4 at 0.9150 0.9033 0.3038
P ×4 at 0.6393 0.2024 0.3152
O ×4 at 0.7039 0.3833 0.4007
O ×4 at 0.2147 0.3754 0.3669
O ×4 at 0.8759 0.7560 0.4008
O ×4 at 0.8429 0.0944 0.3469
O ×4 at 0.1299 0.5581 0.8311
O ×4 at 0.4673 0.7876 0.8568
O ×4 at 0.5246 0.4154 0.8837
Volume 230.6 Å³ per formula unit, formation energy -4595 kJ/mol

### Na5Mg3HfP3S3O24
Space group P1 (No. 1), 117 atoms in the conventional cell
Cell: a = 8.789 Å, b = 8.791 Å, c = 21.766 Å, α = 90.03 °, β = 90.21 °, γ = 119.87 °
Na: neighbours 4 to 9 O at 2.22–3.05 Å
Hf: neighbours 6 O at 1.96–2.16 Å
Mg: neighbours 6 O at 1.92–2.31 Å
P: neighbours 4 O at 1.49–1.59 Å
S: neighbours 4 O at 1.44–1.51 Å
O: neighbours 0 to 1 S at 1.44–1.51 Å, 0 to 1 Mg at 1.92–2.31 Å, 0 to 3 Na at 2.22–3.05 Å, 0 to 1 P at 1.49–1.59 Å, 0 to 1 Hf at 1.96–2.16 Å
Volume 486.1 Å³ per formula unit, formation energy -9508 kJ/mol

Relaxed crystal structures (±0.05 eV per atom)

### Ca4Au10In3
Space group Cmce (No. 64), 68 atoms in the conventional cell
Cell: a = 13.605 Å, b = 9.983 Å, c = 10.093 Å
Ca ×8 at 0.1954 0.5000 0.5000; neighbours 10 Au at 3.01–3.06 Å, 4 In at 3.50–3.75 Å, 2 Ca at 3.88 Å
Ca ×8 at 0.0000 0.1971 0.2012; neighbours 11 Au at 2.87–3.44 Å, 4 In at 3.45–3.64 Å, 2 Ca at 3.88 Å
In ×8 at 0.2500 0.7319 0.2500; neighbours 8 Au at 2.78–3.13 Å, 6 Ca at 3.45–3.75 Å
In ×4 at 0.5000 0.5000 0.5000; neighbours 8 Au at 2.83–2.86 Å, 4 Ca at 3.60–3.64 Å
Au ×16 at 0.8574 0.7056 0.0174; neighbours 3 In at 2.78–3.13 Å, 4 Au at 2.86–3.08 Å, 4 Ca at 3.02–3.44 Å
Au ×8 at 0.0000 0.0997 0.9019; neighbours 5 Au at 2.81–2.87 Å, 5 Ca at 2.87–3.17 Å
Au ×16 at 0.3570 0.4745 0.2942; neighbours 3 In at 2.86–2.99 Å, 4 Au at 2.87–3.05 Å, 4 Ca at 3.04–3.38 Å
Volume 342.7 Å³ per formula unit, formation energy -9.44 eV per formula unit

---

### ThAsS
Space group P4/nmm (No. 129), 6 atoms in the conventional cell, origin choice 2
Cell: a = 3.989 Å, c = 8.280 Å
Th ×2 at 0.7500 0.7500 0.7220; neighbours 5 S at 2.92 Å, 4 As at 3.05 Å
As ×2 at 0.7500 0.2500 0.0000; neighbours 4 As at 2.82 Å, 4 Th at 3.05 Å
S ×2 at 0.7500 0.7500 0.3686; neighbours 5 Th at 2.92 Å
Volume 65.9 Å³ per formula unit, formation energy -5.31 eV per formula unit
Same arrangement of atoms: USbS

---

### AlI3Cl6
Space group C2/c (No. 15), 80 atoms in the conventional cell
Cell: a = 27.347 Å, b = 7.027 Å, c = 14.008 Å, β = 110.40 °
Al ×8 at 0.6315 0.0483 0.9649; neighbours 4 Cl at 2.11–2.18 Å
I ×8 at 0.5263 0.7755 0.5967; neighbours 1 Cl at 2.34 Å, 1 I at 2.92 Å
I ×8 at 0.8842 0.9545 0.2839; neighbours 2 I at 2.87–2.92 Å
I ×8 at 0.7077 0.6587 0.3337; neighbours 1 Cl at 2.34 Å, 1 I at 2.87 Å
Cl ×8 at 0.6667 0.6696 0.4997; neighbours 1 Al at 2.18 Å
Cl ×8 at 0.8915 0.4640 0.4080; neighbours 1 Al at 2.17 Å
Cl ×8 at 0.7463 0.3450 0.7089; neighbours 1 I at 2.34 Å
Cl ×8 at 0.5391 0.4303 0.3943; neighbours 1 I at 2.34 Å
Cl ×8 at 0.8117 0.3565 0.5472; neighbours 1 Al at 2.11 Å
Cl ×8 at 0.9345 0.4199 0.1683; neighbours 1 Al at 2.11 Å
Volume 315.4 Å³ per formula unit, formation energy -8.53 eV per formula unit

---

### YbBi3
Space group Pm-3m (No. 221), 4 atoms in the conventional cell
Cell: a = 4.909 Å
Yb ×1 at 0.0000 0.0000 0.0000; neighbours 12 Bi at 3.47 Å
Bi ×3 at 0.0000 0.5000 0.5000; neighbours 8 Bi at 3.47 Å, 4 Yb at 3.47 Å
Volume 118.3 Å³ per formula unit, formation energy -1.86 eV per formula unit
Same arrangement of atoms: Er3Np, Eu3Te, Pd3Al, HgBi3

---

### TiP2O8
Space group P-1 (No. 2), 22 atoms in the conventional cell
Cell: a = 5.150 Å, b = 6.278 Å, c = 9.290 Å, α = 92.51 °, β = 91.65 °, γ = 91.17 °
Ti ×2 at 0.7588 0.2370 0.3451; neighbours 6 O at 1.86–2.03 Å
P ×2 at 0.2312 0.3031 0.1276; neighbours 4 O at 1.50–1.56 Å
P ×2 at 0.2756 0.2610 0.5728; neighbours 4 O at 1.52–1.54 Å
O ×2 at 0.9575 0.2353 0.1594; neighbours 1 P at 1.51 Å, 1 Ti at 2.03 Å
O ×2 at 0.0689 0.2783 0.4515; neighbours 1 P at 1.54 Å, 1 Ti at 1.86 Å
O ×2 at 0.4438 0.2019 0.2123; neighbours 1 P at 1.50 Å, 1 Ti at 2.01 Å
O ×2 at 0.5417 0.2413 0.5035; neighbours 1 P at 1.54 Å, 1 Ti at 1.87 Å
O ×2 at 0.2192 0.0644 0.6574; neighbours 1 P at 1.52 Å, 1 Ti at 1.90 Å
O ×2 at 0.7260 0.5413 0.3277; neighbours 1 P at 1.52 Å, 1 Ti at 1.93 Å
O ×2 at 0.3208 0.2451 0.9717; neighbours 1 P at 1.56 Å
O ×2 at 0.7961 0.4498 0.8534; neighbours 1 P at 1.56 Å
Volume 150.0 Å³ per formula unit, formation energy -24.05 eV per formula unit

---

### BO3
Space group P1 (No. 1), 24 atoms in the conventional cell
Cell: a = 6.870 Å, b = 6.988 Å, c = 7.804 Å, α = 99.66 °, β = 91.06 °, γ = 117.76 °
B ×1 at 0.2101 0.4436 0.5427; neighbours 3 O at 1.36–1.39 Å
B ×1 at 0.2160 0.7864 0.8985; neighbours 3 O at 1.35–1.42 Å
B ×1 at 0.5043 0.7643 0.2626; neighbours 3 O at 1.36–1.39 Å
B ×1 at 0.8238 0.1292 0.7335; neighbours 3 O at 1.34 Å
B ×1 at 0.4854 0.3288 0.9391; neighbours 3 O at 1.35 Å
B ×1 at 0.7782 0.5640 0.3947; neighbours 3 O at 1.35 Å
O ×1 at 0.1044 0.2307 0.5695; neighbours 1 B at 1.37 Å, 1 O at 1.45 Å
O ×1 at 0.2157 0.9798 0.8911; neighbours 1 B at 1.36 Å, 1 O at 1.45 Å
O ×1 at 0.7224 0.8278 0.3137; neighbours 1 B at 1.38 Å, 1 O at 1.46 Å
O ×1 at 0.3209 0.4502 0.3949; neighbours 1 B at 1.39 Å, 1 O at 1.44 Å
O ×1 at 0.0716 0.6145 0.7603; neighbours 1 B at 1.42 Å, 1 O at 1.46 Å
O ×1 at 0.4843 0.8826 0.1426; neighbours 1 B at 1.39 Å, 1 O at 1.45 Å
O ×1 at 0.2287 0.6380 0.6312; neighbours 1 B at 1.36 Å, 1 O at 1.46 Å
O ×1 at 0.3105 0.7164 0.0099; neighbours 1 B at 1.35 Å, 1 O at 1.45 Å
O ×1 at 0.3102 0.6115 0.3071; neighbours 1 B at 1.36 Å, 1 O at 1.44 Å
O ×1 at 0.6376 0.0646 0.6292; neighbours 1 B at 1.34 Å
O ×1 at 0.5157 0.3985 0.7859; neighbours 1 B at 1.35 Å
O ×1 at 0.7986 0.4517 0.2444; neighbours 1 B at 1.35 Å
O ×1 at 0.0454 0.2173 0.7459; neighbours 1 B at 1.34 Å, 1 O at 1.45 Å
O ×1 at 0.3652 0.1662 0.0251; neighbours 1 B at 1.35 Å, 1 O at 1.45 Å
O ×1 at 0.7508 0.7396 0.4634; neighbours 1 B at 1.35 Å, 1 O at 1.46 Å
O ×1 at 0.6587 0.0583 0.8367; neighbours 1 B at 1.35 Å
O ×1 at 0.6452 0.5421 0.9771; neighbours 1 B at 1.35 Å
O ×1 at 0.7962 0.3940 0.4385; neighbours 1 B at 1.35 Å
Volume 54.1 Å³ per formula unit, formation energy -4.00 eV per formula unit